# Bond lengths by coordination number (calculated)

bond,neighbours,"average length, median (Å)","average length, middle 80% (Å)",crystals,example
V–Se,4,2.35,2.29–2.55,24,K2AgVSe4
V–Se,6,2.54,2.50–2.58,43,FeNb4V3Se20

---

| bond | neighbours | average length, median (Å) | average length, middle 80% (Å) | crystals | example |
| --- | --- | --- | --- | --- | --- |
| Yb(III)–O | 6 | 2.24 | 2.23–2.26 | 10 | AgYbO2 |

---

| bond | neighbours | average length, median (Å) | average length, middle 80% (Å) | crystals | example |
| --- | --- | --- | --- | --- | --- |
| Zn(II)–F | 6 | 2.01 | 1.99–2.03 | 30 | Ba6Zn7F26 |

---

| bond | neighbours | average length, median (Å) | average length, middle 80% (Å) | crystals | example |
| --- | --- | --- | --- | --- | --- |
| Al–N | 1 | 1.93 | 1.92–2.00 | 4 | Gd3AlN |
| Al–N | 3 | 1.85 | 1.80–1.96 | 9 | Al5BiN4 |
| Al–N | 4 | 1.89 | 1.85–1.91 | 97 | Cd3Al2N4 |
| Al–N | 6 | 2.02 | 2.00–2.13 | 14 | AlCr2N3 |